# Lowest-energy products of mixtures of solids, 0 K (computed, machine-learned potential)

As2Te3 + 3 BaTe → 2 As + 3 BaTe2   -0.25 ± 0.4 eV
ScBr3 + 3 Li → Sc + 3 LiBr   -3.35 ± 0.14 eV
Tm2O3 + CdO: no products of lower energy found
EuI2 + Cr: no products of lower energy found

* * *

# Crystal structures (±0.05 eV/atom)

### BAsTe2
Space group Cm (No. 8), 8 atoms in the conventional cell
Cell: a = 9.487 Å, b = 3.233 Å, c = 7.156 Å, β = 117.99 °
B ×2 at 0.9176 0.5000 0.9042
Te ×2 at 0.7119 0.5000 0.5701
Te ×2 at 0.3387 0.0000 0.1607
As ×2 at 0.5317 0.5000 0.8649
Volume 96.9 Å³ per formula unit, formation energy 0.234 eV/atom

### ZrNiGe
Space group F-43m (No. 216), 12 atoms in the conventional cell
Cell: a = 6.126 Å
Zr ×4 at 0.5000 0.5000 0.0000
Ni ×4 at 0.7500 0.7500 0.7500
Ge ×4 at 0.2500 0.2500 0.2500
Volume 57.5 Å³ per formula unit, formation energy 0.072 eV/atom

* * *

# Lowest-energy products of mixtures of solids, 0 K

As2Te3 + U ⟶ 2 As + UTe3   -323 ± 20 kJ/mol
Eu2O3 + Hg: no products of lower energy found
PtCl2 + OsCl4: no products of lower energy found
5 Bi2Se3 + 6 BaSe ⟶ Bi4Se3 + 6 BaBiSe3   -8 ± 110 kJ/mol

* * *

# AsTeSe2F6 polymorphs (±7 meV/atom)

1) P2_12_12_1, 207.4 Å³ per formula unit, relative energy 113 meV/atom
   Te: 1 F at 1.90–2.14 Å, 1 Se at 2.55–2.78 Å
   As: 3 to 6 F at 1.71–1.80 Å
   Se: 1 to 2 Se at 2.30–2.38 Å, 0 to 1 Te at 2.55–2.78 Å, 0 to 1 F at 1.77 Å
   F: 0 to 1 As at 1.71–1.80 Å, 0 to 1 Te at 1.90–2.14 Å, 0 to 1 Se at 1.77 Å

2) Pna2_1, 185.9 Å³ per formula unit, relative energy 0 meV/atom
   Te: 2 Se at 2.51–2.56 Å
   As: 6 F at 1.71–1.74 Å
   Se: 0 to 2 Se at 2.30 Å, 0 to 2 Te at 2.51–2.56 Å
   F: 1 As at 1.71–1.74 Å

* * *

# Crystal structures (±1.5 kcal/mol per atom)

KTiAsO5
Space group Pna2_1 (No. 33), 64 atoms in the conventional cell
Cell: a = 13.079 Å, b = 6.544 Å, c = 10.778 Å
K ×4; neighbours 8 O at 2.67–3.12 Å
K ×4; neighbours 9 O at 2.66–3.12 Å
Ti ×4; neighbours 6 O at 1.73–2.15 Å
Ti ×4; neighbours 6 O at 1.75–2.11 Å
As ×4; neighbours 4 O at 1.66–1.69 Å
As ×4; neighbours 4 O at 1.67–1.69 Å
O ×4; neighbours 1 As at 1.68 Å, 1 Ti at 1.99 Å, 2 K at 2.69–3.09 Å
O ×4; neighbours 1 As at 1.69 Å, 1 Ti at 1.97 Å, 2 K at 2.90–3.12 Å
O ×4; neighbours 1 As at 1.67 Å, 1 Ti at 1.99 Å
O ×4; neighbours 1 As at 1.67 Å, 1 Ti at 2.03 Å, 2 K at 2.83 Å
O ×4; neighbours 1 As at 1.69 Å, 1 Ti at 1.97 Å, 1 K at 3.09 Å
O ×4; neighbours 2 Ti at 1.75–1.98 Å, 2 K at 2.86–3.04 Å
O ×4; neighbours 2 Ti at 1.73–2.11 Å, 2 K at 2.88–3.12 Å
O ×4; neighbours 1 As at 1.66 Å, 1 Ti at 2.15 Å, 2 K at 2.66–2.92 Å
O ×4; neighbours 1 As at 1.69 Å, 1 Ti at 1.96 Å, 2 K at 2.83–2.91 Å
O ×4; neighbours 1 As at 1.69 Å, 1 Ti at 2.03 Å, 2 K at 2.67–3.10 Å
Volume 115.3 Å³ per formula unit, formation energy -445 kcal/mol

CaNp
Space group R-3m (No. 166), 6 atoms in the conventional cell
Cell: a = 3.509 Å, c = 18.513 Å
Ca ×3; neighbours 6 Ca at 3.51 Å, 6 Np at 3.69 Å
Np ×3; neighbours 6 Np at 3.51 Å, 6 Ca at 3.69 Å
Volume 65.8 Å³ per formula unit, formation energy 23 kcal/mol
Same arrangement of atoms: FeAg, VAu, WPt

Na2FeVF7
Space group C2/c (No. 15), 176 atoms in the conventional cell
Cell: a = 12.627 Å, b = 7.361 Å, c = 24.516 Å, β = 99.43 °
Na ×4; neighbours 8 F at 2.41–2.80 Å
Na ×4; neighbours 8 F at 2.18–2.82 Å
Na ×4; neighbours 8 F at 2.42–2.86 Å
Na ×4; neighbours 8 F at 2.37–2.87 Å
Na ×8; neighbours 8 F at 2.27–2.87 Å
Na ×8; neighbours 8 F at 2.16–2.92 Å
V ×4; neighbours 6 F at 1.90–1.95 Å
V ×4; neighbours 6 F at 1.92–1.94 Å
V ×8; neighbours 6 F at 1.91–1.96 Å
Fe ×8; neighbours 6 F at 1.97–2.07 Å
Fe ×8; neighbours 6 F at 2.01–2.05 Å
F ×8; neighbours 1 V at 1.90 Å, 1 Fe at 2.06 Å, 2 Na at 2.59–2.86 Å
F ×8; neighbours 1 V at 1.93 Å, 1 Fe at 2.07 Å, 2 Na at 2.60–2.87 Å
F ×8; neighbours 1 V at 1.91 Å, 1 Fe at 2.06 Å, 2 Na at 2.62–2.64 Å
F ×8; neighbours 1 V at 1.92 Å, 1 Fe at 2.06 Å, 2 Na at 2.52–2.65 Å
F ×8; neighbours 1 V at 1.95 Å, 1 Fe at 2.01 Å, 2 Na at 2.49–2.80 Å
F ×8; neighbours 1 V at 1.94 Å, 1 Fe at 2.01 Å, 2 Na at 2.40–2.87 Å
F ×8; neighbours 1 V at 1.96 Å, 1 Fe at 2.05 Å, 2 Na at 2.50–2.61 Å
F ×8; neighbours 1 V at 1.96 Å, 1 Fe at 2.05 Å, 2 Na at 2.56–2.58 Å
F ×8; neighbours 2 Fe at 1.97–2.02 Å, 2 Na at 2.68–2.92 Å
F ×8; neighbours 2 Fe at 1.97–2.02 Å, 2 Na at 2.72–2.82 Å
F ×8; neighbours 1 V at 1.95 Å, 3 Na at 2.21–2.42 Å
F ×8; neighbours 1 V at 1.92 Å, 3 Na at 2.16–2.48 Å
F ×8; neighbours 1 V at 1.94 Å, 3 Na at 2.27–2.57 Å
F ×8; neighbours 1 V at 1.94 Å, 3 Na at 2.18–2.51 Å
Volume 140.5 Å³ per formula unit, formation energy -747 kcal/mol

DyN3O14
Space group P-1 (No. 2), 36 atoms in the conventional cell
Cell: a = 5.876 Å, b = 8.841 Å, c = 10.091 Å, α = 69.01 °, β = 88.30 °, γ = 77.86 °
Dy ×2; neighbours 9 O at 2.16–3.17 Å
N ×2; neighbours 3 O at 1.18–1.39 Å
N ×2; neighbours 3 O at 1.24–1.27 Å
N ×2; neighbours 3 O at 1.24–1.26 Å
O ×2; neighbours 1 O at 1.21 Å
O ×2; neighbours 1 N at 1.26 Å, 1 Dy at 2.42 Å
O ×2; neighbours 1 N at 1.25 Å, 1 Dy at 2.45 Å
O ×2; neighbours 1 N at 1.39 Å, 1 O at 1.40 Å, 1 Dy at 3.17 Å
O ×2; neighbours 1 O at 1.40 Å, 1 Dy at 2.16 Å
O ×2; neighbours 1 N at 1.24 Å, 1 Dy at 2.48 Å
O ×2; neighbours 1 N at 1.18 Å
O ×2; neighbours 1 N at 1.24 Å, 1 Dy at 2.41 Å
O ×2; neighbours 1 N at 1.27 Å, 1 Dy at 2.47 Å
O ×2; neighbours 1 O at 1.21 Å
O ×2; neighbours 1 N at 1.24 Å, 1 Dy at 2.39 Å
O ×2; neighbours 1 O at 1.21 Å
O ×2; neighbours 1 N at 1.24 Å, 1 Dy at 2.36 Å
O ×2; neighbours 1 O at 1.21 Å
Volume 238.9 Å³ per formula unit, formation energy -263 kcal/mol

Nd7VSe8O4
Space group Pbam (No. 55), 40 atoms in the conventional cell
Cell: a = 14.282 Å, b = 15.457 Å, c = 3.978 Å
Nd ×4; neighbours 3 O at 2.34–2.36 Å, 6 Se at 2.98–3.81 Å
Nd ×4; neighbours 3 O at 2.34–2.38 Å, 6 Se at 3.03–3.77 Å
Nd ×2; neighbours 6 Se at 2.85–2.91 Å
Nd ×4; neighbours 1 O at 2.39 Å, 6 Se at 2.90–3.16 Å
V ×2; neighbours 2 O at 1.94 Å, 4 Se at 2.66 Å
Se ×4; neighbours 2 V at 2.66 Å, 5 Nd at 3.03–3.77 Å
Se ×4; neighbours 5 Nd at 2.90–3.12 Å
Se ×4; neighbours 5 Nd at 2.91–3.17 Å
Se ×4; neighbours 6 Nd at 2.85–3.81 Å
O ×4; neighbours 1 V at 1.94 Å, 3 Nd at 2.34–2.36 Å
O ×4; neighbours 4 Nd at 2.34–2.39 Å
Volume 439.0 Å³ per formula unit, formation energy -1218 kcal/mol

Cs5Cu2CeN12O24
Space group Pnnn (No. 48), 88 atoms in the conventional cell
Cell: a = 10.818 Å, b = 11.095 Å, c = 11.985 Å
Cs ×4; neighbours 12 O at 3.02–3.57 Å
Cs ×2; neighbours 12 O at 3.04–3.75 Å
Cs ×2; neighbours 12 O at 2.97–3.94 Å
Cs ×2; neighbours 12 O at 3.11–4.00 Å
Ce ×2; neighbours 8 O at 2.48–2.55 Å
Cu ×4; neighbours 4 N at 1.99–2.05 Å
N ×8; neighbours 2 O at 1.23–1.28 Å
N ×8; neighbours 2 O at 1.23–1.26 Å, 1 Cu at 2.05 Å
N ×8; neighbours 2 O at 1.23–1.25 Å, 1 Cu at 1.99 Å
O ×8; neighbours 1 N at 1.25 Å, 3 Cs at 3.11–3.33 Å
O ×8; neighbours 1 N at 1.23 Å, 3 Cs at 3.10–3.36 Å
O ×8; neighbours 1 N at 1.23 Å, 2 Cs at 2.97–3.02 Å
O ×8; neighbours 1 N at 1.26 Å, 1 Ce at 2.55 Å, 2 Cs at 3.57–4.00 Å
O ×8; neighbours 1 N at 1.28 Å, 1 Ce at 2.48 Å, 2 Cs at 3.17–3.75 Å
O ×8; neighbours 1 N at 1.23 Å, 3 Cs at 3.04–3.94 Å
Volume 719.3 Å³ per formula unit, formation energy -780 kcal/mol

* * *

# Crystal structure (±5 kJ/mol per atom)

### TiCoAs
Space group F-43m (No. 216), 12 atoms in the conventional cell
Cell: a = 5.823 Å
Ti ×4 at 0.5000 0.5000 0.5000
Co ×4 at 0.2500 0.7500 0.2500
As ×4 at 0.7500 0.2500 0.7500
Volume 49.4 Å³ per formula unit, formation energy -44 kJ/mol

* * *

# VH4As2O9 polymorphs (±7 meV/atom)

A) P4/ncc, 165.7 Å³ per formula unit, relative energy 0 meV/atom; a = 9.089 Å, c = 8.024 Å
   V: 6 O at 1.60–2.41 Å
   As: 4 O at 1.65–1.72 Å
   H: 1 O at 0.98 Å
   O: 0 to 1 H at 0.98 Å, 0 to 1 As at 1.65–1.72 Å, 0 to 2 V at 1.60–2.41 Å

B) P4/ncc, 165.6 Å³ per formula unit, relative energy 3 meV/atom; a = 9.140 Å, c = 7.928 Å
   V: 6 O at 1.61–2.36 Å
   As: 4 O at 1.65–1.72 Å
   H: 1 O at 0.98 Å
   O: 0 to 1 H at 0.98 Å, 0 to 1 As at 1.65–1.72 Å, 0 to 2 V at 1.61–2.36 Å

C) Iba2, 165.8 Å³ per formula unit, relative energy 1 meV/atom; a = 9.072 Å, b = 9.106 Å, c = 8.028 Å
   V: 6 O at 1.60–2.41 Å
   As: 4 O at 1.65–1.72 Å
   H: 1 O at 0.98 Å
   O: 0 to 1 As at 1.65–1.72 Å, 0 to 2 V at 1.60–2.41 Å, 0 to 1 H at 0.98 Å

* * *

# V3As2O9 polymorphs (±9 kJ/mol)

a) P4bm, 181.2 Å³ per formula unit, energy above the lowest 12.4 kJ/mol; a = 8.941 Å, c = 4.533 Å
   V: 5 O at 1.60–2.01 Å
   As: 3 O at 1.78–1.81 Å
   O: 0 to 1 As at 1.78–1.81 Å, 1 to 2 V at 1.60–2.01 Å

b) Cm, 171.3 Å³ per formula unit, energy above the lowest 0.0 kJ/mol; a = 8.714 Å, b = 6.385 Å, c = 6.360 Å, β = 104.5 °
   V: 6 O at 1.63–2.21 Å
   As: 3 O at 1.74–1.81 Å
   O: 2 V at 1.63–2.21 Å, 0 to 1 As at 1.74–1.81 Å

* * *

# MgV4As2O13 polymorphs (±7 meV/atom)

1) P1, 232.6 Å³ per formula unit, energy above the lowest 113 meV/atom; a = 5.076 Å, b = 5.255 Å, c = 8.959 Å, α = 79.8 °, β = 87.1 °, γ = 81.6 °
   Mg: 6 O at 1.96–2.20 Å
   V: 5 to 6 O at 1.64–2.31 Å
   As: 4 O at 1.65–1.73 Å
   O: 1 to 3 V at 1.64–2.31 Å, 0 to 1 Mg at 1.96–2.20 Å, 0 to 1 As at 1.65–1.73 Å
2) P1, 246.2 Å³ per formula unit, energy above the lowest 83 meV/atom; a = 5.080 Å, b = 5.136 Å, c = 9.951 Å, α = 103.6 °, β = 95.5 °, γ = 99.7 °
   Mg: 5 O at 1.95–2.25 Å
   V: 5 to 6 O at 1.63–2.20 Å
   As: 4 O at 1.64–1.72 Å
   O: 1 to 3 V at 1.63–2.20 Å, 0 to 1 Mg at 1.95–2.25 Å, 0 to 1 As at 1.64–1.72 Å
3) P1, 219.1 Å³ per formula unit, energy above the lowest 0 meV/atom; a = 4.958 Å, b = 5.132 Å, c = 8.914 Å, α = 91.9 °, β = 99.5 °, γ = 101.0 °
   Mg: 6 O at 1.95–2.15 Å
   V: 6 O at 1.63–2.30 Å
   As: 4 O at 1.65–1.74 Å
   O: 1 to 3 V at 1.63–2.30 Å, 0 to 1 Mg at 1.95–2.15 Å, 0 to 1 As at 1.65–1.74 Å
4) P1, 226.3 Å³ per formula unit, energy above the lowest 33 meV/atom; a = 5.063 Å, b = 5.242 Å, c = 8.725 Å, α = 97.3 °, β = 90.2 °, γ = 99.8 °
   Mg: 6 O at 1.87–2.25 Å
   V: 5 to 6 O at 1.64–2.21 Å
   As: 4 O at 1.66–1.72 Å
   O: 1 to 3 V at 1.64–2.21 Å, 0 to 1 Mg at 1.87–2.25 Å, 0 to 1 As at 1.66–1.72 Å

* * *

# VAsO5 polymorphs

A) P2_12_12_1, 111.5 Å³ per formula unit, energy above the lowest 156 meV/atom; a = 7.138 Å, b = 7.512 Å, c = 8.318 Å
   V (0.559, 0.725, 0.662): 4 O at 1.57–1.80 Å
   As (0.334, 0.054, 0.193): 4 O at 1.60–1.73 Å
   O (0.342, 0.405, 0.881): 1 V at 1.57 Å
   O (0.421, 0.074, 0.001): 1 As at 1.73 Å, 1 V at 1.77 Å
   O (0.488, 0.041, 0.333): 1 As at 1.60 Å
   O (0.181, 0.232, 0.207): 1 As at 1.73 Å, 1 V at 1.78 Å
   O (0.186, 0.875, 0.176): 1 As at 1.72 Å, 1 V at 1.80 Å

B) Pnma, 89.1 Å³ per formula unit, energy above the lowest 20 meV/atom; a = 7.883 Å, b = 6.319 Å, c = 7.156 Å
   V (0.170, 0.750, 0.739): 6 O at 1.58–2.55 Å
   As (0.116, 0.250, 0.625): 4 O at 1.67–1.69 Å
   O (0.062, 0.750, 0.502): 1 As at 1.67 Å, 1 V at 1.90 Å
   O (0.142, 0.250, 0.165): 2 V at 1.58–2.55 Å
   O (0.116, 0.039, 0.766): 1 As at 1.67 Å, 1 V at 1.89 Å
   O (0.205, 0.750, 0.995): 1 As at 1.69 Å, 1 V at 1.85 Å

C) P2_1/c, 81.9 Å³ per formula unit, energy above the lowest 0 meV/atom; a = 6.300 Å, b = 8.213 Å, c = 8.917 Å, β = 134.8 °
   V (0.877, 0.671, 0.840): 6 O at 1.57–2.38 Å
   As (0.380, 0.748, 0.342): 4 O at 1.67–1.70 Å
   O (0.876, 0.383, 0.859): 1 As at 1.70 Å, 2 V at 1.98–2.38 Å
   O (0.892, 0.861, 0.859): 1 V at 1.57 Å
   O (0.527, 0.867, 0.281): 1 As at 1.68 Å, 1 V at 1.90 Å
   O (0.225, 0.631, 0.895): 1 As at 1.67 Å, 1 V at 1.91 Å
   O (0.658, 0.637, 0.556): 1 As at 1.68 Å, 1 V at 1.87 Å